## Relaxed crystal structures (computed, ±0.05 eV per atom)

CeEuZn2
Space group Fm-3m (No. 225), 16 atoms in the conventional cell
Cell: a = 7.455 Å
Ce ×4 at 0.5000 0.0000 0.5000
Eu ×4 at 0.0000 0.0000 0.5000
Zn ×8 at 0.2500 0.7500 0.2500
Volume 103.6 Å³ per formula unit, formation energy −0.98 eV per formula unit
Same arrangement of atoms: Mg2PmY, YbAu2Pb, LiCaTl2, YbTbHg2

CeF3
Space group P-3 (No. 147), 24 atoms in the conventional cell
Cell: a = 7.080 Å, c = 7.237 Å
Ce ×6 at 0.0015 0.6585 0.7490
F ×6 at 0.0651 0.3757 0.9210
F ×6 at 0.0517 0.6898 0.4169
F ×2 at 0.0000 0.0000 0.7559
F ×2 at 0.3333 0.6667 0.1895
F ×2 at 0.3333 0.6667 0.6750
Volume 52.4 Å³ per formula unit, formation energy −17.72 eV per formula unit
Same arrangement of atoms: NdF3, PrF3, LaF3

CeF4
Space group C2/c (No. 15), 60 atoms in the conventional cell
Cell: a = 12.576 Å, b = 10.615 Å, c = 8.231 Å, β = 126.25 °
Ce ×8 at 0.7042 0.9282 0.3304
Ce ×4 at 0.5000 0.2872 0.2500
F ×4 at 0.5000 0.8961 0.2500
F ×8 at 0.3816 0.1211 0.2174
F ×8 at 0.3761 0.3477 0.3481
F ×4 at 0.2500 0.2500 0.5000
F ×8 at 0.8803 0.9455 0.0431
F ×8 at 0.6084 0.7941 0.0717
F ×8 at 0.7111 0.0293 0.1041
Volume 73.8 Å³ per formula unit, formation energy −19.74 eV per formula unit

---

## Relaxed crystal structures (±0.7 kcal/mol per atom)

### CeF3
Space group P6_3/mmc (No. 194), 8 atoms in the conventional cell
Cell: a = 4.095 Å, c = 7.237 Å
Ce ×2 at 0.3333 0.6667 0.7500; neighbours 11 F at 2.36–2.67 Å
F ×4 at 0.6667 0.3333 0.5801; neighbours 4 Ce at 2.39–2.67 Å
F ×2 at 0.0000 0.0000 0.2500; neighbours 3 Ce at 2.36 Å
Volume 52.6 Å³ per formula unit, formation energy −407 kcal/mol

---

### KCeF4
Space group Pnma (No. 62), 24 atoms in the conventional cell
Cell: a = 6.238 Å, b = 3.772 Å, c = 15.504 Å
K ×4 at 0.7219 0.2500 0.2975; neighbours 9 F at 2.58–3.31 Å
Ce ×4 at 0.7485 0.7500 0.0623; neighbours 9 F at 2.31–2.52 Å
F ×4 at 0.8619 0.7500 0.4636; neighbours 3 Ce at 2.44–2.52 Å, 2 K at 3.31 Å
F ×4 at 0.0048 0.2500 0.0597; neighbours 3 Ce at 2.44–2.47 Å, 1 K at 2.60 Å
F ×4 at 0.6014 0.2500 0.1359; neighbours 2 Ce at 2.39 Å, 2 K at 2.58–2.62 Å
F ×4 at 0.9124 0.7500 0.1961; neighbours 1 Ce at 2.31 Å, 4 K at 2.70–2.73 Å
Volume 91.2 Å³ per formula unit, formation energy −551 kcal/mol

---

### K2LiCeF6
Space group Fm-3m (No. 225), 40 atoms in the conventional cell
Cell: a = 8.569 Å
K ×8 at 0.7500 0.7500 0.7500; neighbours 12 F at 3.03 Å
Li ×4 at 0.0000 0.0000 0.0000; neighbours 6 F at 2.02 Å
Ce ×4 at 0.5000 0.5000 0.5000; neighbours 6 F at 2.26 Å
F ×24 at 0.0000 0.0000 0.7638; neighbours 1 Li at 2.02 Å, 1 Ce at 2.26 Å, 4 K at 3.03 Å
Volume 157.3 Å³ per formula unit, formation energy −804 kcal/mol

---

### K2NaCeF6
Space group Fm-3m (No. 225), 40 atoms in the conventional cell
Cell: a = 8.943 Å
K ×8 at 0.7500 0.2500 0.7500; neighbours 12 F at 3.16 Å
Na ×4 at 0.5000 0.0000 0.5000; neighbours 6 F at 2.21 Å
Ce ×4 at 0.0000 0.5000 0.0000; neighbours 6 F at 2.26 Å
F ×24 at 0.7528 0.0000 0.0000; neighbours 1 Na at 2.21 Å, 1 Ce at 2.26 Å, 4 K at 3.16 Å
Volume 178.8 Å³ per formula unit, formation energy −796 kcal/mol

---

### LaCeF6
Space group P-6m2 (No. 187), 8 atoms in the conventional cell
Cell: a = 4.114 Å, c = 7.278 Å
La ×1 at 0.6667 0.3333 0.5000; neighbours 11 F at 2.38–2.68 Å
Ce ×1 at 0.3333 0.6667 0.0000; neighbours 11 F at 2.38–2.67 Å
F ×1 at 0.0000 0.0000 0.5000; neighbours 3 La at 2.38 Å
F ×1 at 0.0000 0.0000 0.0000; neighbours 3 Ce at 2.38 Å
F ×2 at 0.6667 0.3333 0.1683; neighbours 1 La at 2.41 Å, 3 Ce at 2.67 Å
F ×2 at 0.3333 0.6667 0.3289; neighbours 1 Ce at 2.39 Å, 3 La at 2.68 Å
Volume 106.7 Å³ per formula unit, formation energy −817 kcal/mol

---

### LaCeO4F2
Space group Cm (No. 8), 16 atoms in the conventional cell
Cell: a = 6.649 Å, b = 4.268 Å, c = 7.396 Å, β = 111.80 °
La ×2 at 0.3865 0.5000 0.5740; neighbours 10 O at 2.41–3.36 Å, 4 F at 2.53–2.55 Å
Ce ×2 at 0.8936 0.5000 0.0749; neighbours 7 O at 2.40–2.59 Å, 4 F at 2.51–2.53 Å
O ×2 at 0.0214 0.0000 0.2855; neighbours 1 O at 1.48 Å, 2 Ce at 2.59 Å, 3 La at 2.60–3.34 Å
O ×2 at 0.5161 0.0000 0.7828; neighbours 1 O at 1.48 Å, 1 Ce at 2.58 Å, 3 La at 2.59–3.36 Å
O ×2 at 0.2823 0.5000 0.2013; neighbours 1 O at 1.48 Å, 3 Ce at 2.40–2.55 Å, 1 La at 2.58 Å
O ×2 at 0.2773 0.0000 0.7072; neighbours 1 O at 1.48 Å, 3 La at 2.41–2.57 Å, 1 Ce at 2.54 Å
F ×2 at 0.4831 0.5000 0.9398; neighbours 3 Ce at 2.52 Å, 1 La at 2.54 Å
F ×2 at 0.9732 0.5000 0.4345; neighbours 1 Ce at 2.51 Å, 3 La at 2.53–2.55 Å
Volume 97.5 Å³ per formula unit, formation energy −547 kcal/mol